## MgLa2Fe2O6 polymorphs (calculated, from a machine-learned potential, ±7 meV/atom)

a) P1, 143.1 Å³ per formula unit, energy above the lowest 0 meV/atom; a = 5.288 Å, b = 5.832 Å, c = 5.934 Å, α = 60.7 °, β = 79.4 °, γ = 63.8 °
   La: 8 O at 2.36–3.36 Å
   Mg: 5 O at 1.99–2.35 Å
   Fe: 5 O at 1.95–2.37 Å
   O: 0 to 1 Mg at 1.99–2.35 Å, 1 to 2 Fe at 1.95–2.37 Å, 2 to 3 La at 2.36–3.36 Å
b) P-1, 149.9 Å³ per formula unit, energy above the lowest 21 meV/atom; a = 5.327 Å, b = 5.602 Å, c = 5.886 Å, α = 110.3 °, β = 108.7 °, γ = 97.7 °
   La: 7 O at 2.36–3.36 Å
   Mg: 6 O at 2.02–2.13 Å
   Fe: 4 to 6 O at 1.94–2.46 Å
   O: 1 to 2 Fe at 1.94–2.46 Å, 1 Mg at 2.02–2.13 Å, 2 to 3 La at 2.36–3.36 Å

* * *

## MgLa2Fe2W2O12 polymorphs (±3 kcal/mol)

1) P1, 234.5 Å³ per formula unit, energy above the lowest 2.7 kcal/mol; a = 5.434 Å, b = 5.513 Å, c = 7.840 Å, α = 89.5 °, β = 89.1 °, γ = 87.4 °
   La: 10 to 11 O at 2.36–3.38 Å
   Mg: 6 O at 2.08–2.54 Å
   Fe: 6 O at 1.97–2.35 Å
   W: 6 O at 1.84–2.01 Å
   O: 1 W at 1.84–2.01 Å, 1 Fe at 1.97–2.35 Å, 1 to 2 La at 2.36–3.38 Å, 0 to 1 Mg at 2.08–2.54 Å
2) P1, 233.9 Å³ per formula unit, energy above the lowest 0.0 kcal/mol; a = 5.435 Å, b = 5.501 Å, c = 7.828 Å, α = 89.5 °, β = 89.6 °, γ = 88.1 °
   La: 10 to 11 O at 2.38–3.38 Å
   Mg: 6 O at 1.99–2.17 Å
   Fe: 5 to 6 O at 2.00–2.39 Å
   W: 6 O at 1.85–2.10 Å
   O: 1 W at 1.85–2.10 Å, 0 to 2 Fe at 2.00–2.39 Å, 1 to 2 La at 2.38–3.38 Å, 0 to 1 Mg at 1.99–2.17 Å

* * *

## MgLa2FeO6 polymorphs (±1.5 kcal/mol)

a) P-1, 114.0 Å³ per formula unit, relative energy 0.0 kcal/mol
   La: 12 O at 2.44–3.05 Å
   Mg: 6 O at 2.02 Å
   Fe: 6 O at 1.85–1.89 Å
   O: 1 Fe at 1.89 Å, 1 Mg at 2.02 Å, 4 La at 2.44–3.04 Å
   O: 1 Fe at 1.89 Å, 1 Mg at 2.02 Å, 4 La at 2.44–3.04 Å
   O: 1 Fe at 1.85 Å, 1 Mg at 2.02 Å, 4 La at 2.46–3.05 Å

b) C2/m, 117.9 Å³ per formula unit, relative energy 1.4 kcal/mol
   La: 12 O at 2.34–3.14 Å
   Mg: 6 O at 2.01–2.04 Å
   Fe: 6 O at 1.85–2.09 Å
   O: 1 Fe at 1.85 Å, 1 Mg at 2.04 Å, 4 La at 2.53–3.10 Å
   O: 1 Mg at 2.01 Å, 1 Fe at 2.09 Å, 4 La at 2.34–3.14 Å